Relaxed crystal structures (computed, machine-learned potential, ±4 kJ/mol per atom)

### UMo2O8
Space group Pbca (No. 61), 88 atoms in the conventional cell
Cell: a = 9.476 Å, b = 14.238 Å, c = 10.187 Å
U ×8 at 0.2257 0.8910 0.0339; neighbours 8 O at 2.30–2.39 Å
Mo ×8 at 0.5054 0.4400 0.7250; neighbours 4 O at 1.76–1.79 Å
Mo ×8 at 0.8090 0.6499 0.6044; neighbours 4 O at 1.76 Å
O ×8 at 0.3860 0.1226 0.3238; neighbours 1 Mo at 1.76 Å, 1 U at 2.39 Å
O ×8 at 0.9932 0.6487 0.5801; neighbours 1 Mo at 1.76 Å, 1 U at 2.32 Å
O ×8 at 0.7641 0.6805 0.7666; neighbours 1 Mo at 1.76 Å, 1 U at 2.30 Å
O ×8 at 0.2725 0.2295 0.0036; neighbours 1 Mo at 1.76 Å, 1 U at 2.32 Å
O ×8 at 0.1279 0.4895 0.6647; neighbours 1 Mo at 1.76 Å, 1 U at 2.35 Å
O ×8 at 0.0891 0.1355 0.3913; neighbours 1 Mo at 1.79 Å, 1 U at 2.31 Å
O ×8 at 0.9162 0.9687 0.3565; neighbours 1 Mo at 1.76 Å, 1 U at 2.39 Å
O ×8 at 0.2432 0.5358 0.9250; neighbours 1 Mo at 1.76 Å, 1 U at 2.36 Å
Volume 171.8 Å³ per formula unit, formation energy -2596 kJ/mol

---

### U3Mo20O64
Space group Cm (No. 8), 174 atoms in the conventional cell
Cell: a = 8.147 Å, b = 19.792 Å, c = 14.972 Å, β = 105.61 °
U ×2 at 0.7499 0.5000 0.5000; neighbours 8 O at 1.77–2.54 Å
U ×2 at 0.9992 0.0000 0.9988; neighbours 8 O at 2.12–2.50 Å
U ×2 at 0.5010 0.0000 0.0011; neighbours 8 O at 1.95–2.50 Å
Mo ×4 at 0.7581 0.6575 0.6244; neighbours 6 O at 1.70–2.40 Å
Mo ×4 at 0.2599 0.6596 0.6226; neighbours 6 O at 1.69–2.36 Å
Mo ×4 at 0.2402 0.6597 0.3774; neighbours 6 O at 1.69–2.36 Å
Mo ×4 at 0.7418 0.6574 0.3755; neighbours 6 O at 1.70–2.40 Å
Mo ×4 at 0.8864 0.6590 0.8771; neighbours 6 O at 1.70–2.38 Å
Mo ×4 at 0.3855 0.6594 0.8747; neighbours 6 O at 1.70–2.37 Å
Mo ×4 at 0.1145 0.6593 0.1253; neighbours 6 O at 1.70–2.37 Å
Mo ×4 at 0.6135 0.6591 0.1229; neighbours 6 O at 1.70–2.38 Å
Mo ×2 at 0.3217 0.0000 0.7521; neighbours 6 O at 1.69–2.36 Å
Mo ×2 at 0.3180 0.5000 0.7460; neighbours 6 O at 1.71–2.39 Å
Mo ×2 at 0.6819 0.0000 0.2539; neighbours 6 O at 1.71–2.39 Å
Mo ×2 at 0.6784 0.5000 0.2479; neighbours 6 O at 1.69–2.37 Å
O ×4 at 0.7862 0.7480 0.5992; neighbours 2 Mo at 1.86–1.88 Å
O ×4 at 0.2137 0.7519 0.4008; neighbours 2 Mo at 1.86–1.88 Å
O ×4 at 0.9419 0.7496 0.9069; neighbours 2 Mo at 1.87–1.89 Å
O ×4 at 0.0580 0.7504 0.0930; neighbours 2 Mo at 1.87–1.89 Å
O ×4 at 0.3216 0.5675 0.6654; neighbours 2 Mo at 1.81–1.95 Å
O ×4 at 0.8155 0.5629 0.6496; neighbours 2 Mo at 1.94–1.97 Å, 1 U at 2.49 Å
O ×4 at 0.6843 0.5629 0.3503; neighbours 2 Mo at 1.94–1.97 Å, 1 U at 2.49 Å
O ×4 at 0.1786 0.5675 0.3345; neighbours 2 Mo at 1.81–1.95 Å
O ×4 at 0.4135 0.5616 0.8552; neighbours 2 Mo at 1.98–2.02 Å, 1 U at 2.41 Å
O ×4 at 0.9201 0.5620 0.8572; neighbours 2 Mo at 1.97 Å, 1 U at 2.41 Å
O ×4 at 0.5798 0.5619 0.1427; neighbours 2 Mo at 1.98 Å, 1 U at 2.41 Å
O ×4 at 0.0865 0.5617 0.1450; neighbours 2 Mo at 1.98–2.02 Å, 1 U at 2.41 Å
O ×4 at 0.5500 0.6580 0.6249; neighbours 2 Mo at 1.70–2.36 Å
O ×4 at 0.0526 0.6589 0.6240; neighbours 2 Mo at 1.69–2.40 Å
O ×4 at 0.4474 0.6590 0.3761; neighbours 2 Mo at 1.69–2.40 Å
O ×4 at 0.9499 0.6580 0.3751; neighbours 2 Mo at 1.70–2.36 Å
O ×4 at 0.6782 0.6584 0.8779; neighbours 2 Mo at 1.70–2.37 Å
O ×4 at 0.1780 0.6592 0.8766; neighbours 2 Mo at 1.70–2.38 Å
O ×4 at 0.3220 0.6592 0.1233; neighbours 2 Mo at 1.70–2.38 Å
O ×4 at 0.8217 0.6584 0.1221; neighbours 2 Mo at 1.70–2.37 Å
O ×2 at 0.6147 0.5000 0.7541; neighbours 2 Mo at 1.69–2.39 Å
O ×2 at 0.6111 0.0000 0.7508; neighbours 2 Mo at 1.71–2.36 Å
O ×2 at 0.8887 0.0000 0.2490; neighbours 2 Mo at 1.71–2.37 Å
O ×2 at 0.3855 0.0000 0.2461; neighbours 2 Mo at 1.69–2.39 Å
O ×4 at 0.8629 0.6735 0.7525; neighbours 2 Mo at 1.85–1.90 Å
O ×4 at 0.3657 0.6777 0.7529; neighbours 2 Mo at 1.82–1.94 Å
O ×4 at 0.6370 0.6735 0.2474; neighbours 2 Mo at 1.84–1.90 Å
O ×4 at 0.1343 0.6777 0.2470; neighbours 2 Mo at 1.82–1.94 Å
O ×2 at 0.4684 0.0000 0.5026; neighbours 1 U at 1.77 Å
O ×2 at 0.5314 0.5000 0.4973; neighbours 1 U at 1.77 Å
O ×2 at 0.2393 0.5000 0.9990; neighbours 2 U at 1.95–2.12 Å
O ×2 at 0.2618 0.0000 0.0020; neighbours 2 U at 1.95–2.13 Å
O ×4 at 0.7500 0.6283 0.5000; neighbours 2 Mo at 1.93 Å, 1 U at 2.54 Å
O ×4 at 0.2500 0.6375 0.5000; neighbours 2 Mo at 1.87 Å
O ×4 at 0.9998 0.6264 0.0006; neighbours 2 Mo at 1.94–1.96 Å, 1 U at 2.50 Å
O ×4 at 0.5003 0.6263 0.9993; neighbours 2 Mo at 1.94–1.96 Å, 1 U at 2.50 Å
Volume 1162.5 Å³ per formula unit, formation energy -18005 kJ/mol